Relaxed crystal structures (computed, ±1.2 kcal/mol per atom)

### MgCr4S8
Space group I-4m2 (No. 119), 26 atoms in the conventional cell
Cell: a = 6.451 Å, c = 13.854 Å
Mg ×2 at 0.5000 0.0000 0.7500
Cr ×8 at 0.7623 0.5000 0.0606
S ×8 at 0.0000 0.2570 0.1141
S ×8 at 0.5000 0.2613 0.0987
Volume 288.3 Å³ per formula unit, formation energy −189 kcal/mol

### Li3Ce
Space group Fm-3m (No. 225), 16 atoms in the conventional cell
Cell: a = 7.357 Å
Li ×8 at 0.2500 0.7500 0.2500
Li ×4 at 0.0000 0.0000 0.0000
Ce ×4 at 0.0000 0.0000 0.5000
Volume 99.5 Å³ per formula unit, formation energy 20 kcal/mol
Same arrangement of atoms: Be3Cu, CaMg3, CaZn3, K3Ba

### MgLa2Fe2W2O12
Space group P1 (No. 1), 19 atoms in the conventional cell
Cell: a = 5.434 Å, b = 5.513 Å, c = 7.840 Å, α = 89.48 °, β = 89.14 °, γ = 87.38 °
La ×1 at 0.9858 0.0564 0.7500
La ×1 at 0.5033 0.4450 0.2564
Mg ×1 at 0.4913 0.5418 0.7690
Fe ×1 at 0.9964 0.5041 0.0021
Fe ×1 at 0.4964 0.9985 0.4978
W ×1 at 0.0087 0.5253 0.4970
W ×1 at 0.4858 0.9807 0.0047
O ×1 at 0.5669 0.0017 0.2316
O ×1 at 0.2036 0.1841 0.0242
O ×1 at 0.2031 0.2289 0.4679
O ×1 at 0.6655 0.2795 0.9429
O ×1 at 0.7100 0.3450 0.5676
O ×1 at 0.1167 0.4928 0.7386
O ×1 at 0.9287 0.5103 0.2661
O ×1 at 0.2881 0.7020 0.4573
O ×1 at 0.3237 0.6860 0.0324
O ×1 at 0.8091 0.8043 0.5417
O ×1 at 0.7795 0.7871 0.9442
O ×1 at 0.4167 0.9382 0.7580
Volume 234.5 Å³ per formula unit, formation energy −1130 kcal/mol

### RbClO4
Space group Pnma (No. 62), 24 atoms in the conventional cell
Cell: a = 9.148 Å, b = 5.692 Å, c = 7.387 Å
Rb ×4 at 0.1819 0.7500 0.3389
Cl ×4 at 0.0685 0.7500 0.8094
O ×8 at 0.9202 0.0439 0.3041
O ×4 at 0.4303 0.7500 0.5992
O ×4 at 0.6868 0.7500 0.5621
Volume 96.2 Å³ per formula unit, formation energy −108 kcal/mol

### Cr2O
Space group C2/m (No. 12), 6 atoms in the conventional cell
Cell: a = 4.840 Å, b = 2.758 Å, c = 4.714 Å, β = 95.07 °
Cr ×4 at 0.6239 0.0000 0.2155
O ×2 at 0.5000 0.5000 0.5000
Volume 31.3 Å³ per formula unit, formation energy −61 kcal/mol

### MgMo3Te4S2
Space group Cm (No. 8), 20 atoms in the conventional cell
Cell: a = 5.874 Å, b = 3.391 Å, c = 33.757 Å, β = 92.40 °
Mg ×2 at 0.1842 0.0000 0.7499
Te ×2 at 0.2328 0.0000 0.9516
Te ×2 at 0.2891 0.5000 0.4903
Te ×2 at 0.2064 0.0000 0.8419
Te ×2 at 0.2627 0.5000 0.3808
Mo ×2 at 0.0529 0.5000 0.8967
Mo ×2 at 0.1092 0.0000 0.4355
Mo ×2 at 0.3217 0.5000 0.6282
S ×2 at 0.1445 0.0000 0.5844
S ×2 at 0.1656 0.0000 0.6720
Volume 335.9 Å³ per formula unit, formation energy −90 kcal/mol